## Crystal structures of ZnH6 (calculated, ±5 kJ/mol)

A) P1, 84.5 Å³ per formula unit, relative energy 0.0 kJ/mol
   Zn: 4 H at 1.72 Å, 2 Zn at 2.36 Å
   H: 0 to 2 Zn at 1.72 Å, 0 to 1 H at 0.74 Å

B) P2_1, 77.7 Å³ per formula unit, relative energy 25.7 kJ/mol
   Zn: 3 H at 1.55–1.68 Å
   H: 0 to 2 Zn at 1.55–1.68 Å

* * *

## Crystal structures of ZnH8P2O10 (±14 kJ/mol)

A) P-1, 199.0 Å³ per formula unit, relative energy 39.4 kJ/mol; a = 7.037 Å, b = 7.079 Å, c = 8.614 Å, α = 101.2 °, β = 106.0 °, γ = 96.6 °
   Zn: 6 O at 2.01–2.19 Å
   P: 4 O at 1.47–1.60 Å
   H: 1 O at 0.97 Å
   O: 0 to 2 P at 1.47–1.60 Å, 0 to 1 Zn at 2.01–2.19 Å, 0 to 2 H at 0.97 Å

B) P2_1/c, 186.6 Å³ per formula unit, relative energy 0.0 kJ/mol; a = 5.267 Å, b = 9.869 Å, c = 8.625 Å, β = 123.6 °
   Zn: 6 O at 2.09–2.12 Å
   P: 4 O at 1.50–1.57 Å
   H: 1 O at 0.98–1.00 Å
   O: 0 to 1 P at 1.50–1.57 Å, 0 to 1 Zn at 2.09–2.12 Å, 0 to 2 H at 0.98–1.00 Å

* * *

## Crystal structures of ZnH9C4NO6 (±3 kcal/mol)

a) Pnma, 193.0 Å³ per formula unit, energy above the lowest 0.1 kcal/mol; a = 8.160 Å, b = 11.580 Å, c = 8.169 Å
   Zn: 6 O at 2.09–2.11 Å
   H: 0 to 1 C at 1.08 Å, 0 to 1 N at 1.03 Å
   C: 1 to 3 H at 1.08 Å, 0 to 2 O at 1.25 Å, 0 to 1 N at 1.48 Å
   N: 3 H at 1.03 Å, 1 C at 1.48 Å
   O: 1 C at 1.25 Å, 1 Zn at 2.09–2.11 Å

b) P2_1/c, 193.3 Å³ per formula unit, energy above the lowest 0.0 kcal/mol; a = 8.131 Å, b = 8.214 Å, c = 13.820 Å, β = 123.1 °
   Zn: 6 O at 2.07–2.12 Å
   H: 0 to 1 C at 1.08 Å, 0 to 1 N at 1.03 Å
   C: 1 to 3 H at 1.08 Å, 0 to 2 O at 1.25 Å, 0 to 1 N at 1.48 Å
   N: 3 H at 1.03 Å, 1 C at 1.48 Å
   O: 1 C at 1.25 Å, 1 Zn at 2.07–2.12 Å